Crystal structures (calculated, ±0.05 eV/atom)

### Nb4FeTe4
Space group Pbam (No. 55), 36 atoms in the conventional cell
Cell: a = 10.436 Å, b = 18.176 Å, c = 4.800 Å
Nb ×4 at 0.5681 0.3784 0.0000
Nb ×4 at 0.7142 0.5383 0.0000
Nb ×4 at 0.6990 0.4403 0.5000
Nb ×4 at 0.3971 0.3868 0.5000
Fe ×4 at 0.5000 0.5000 0.7500
Te ×4 at 0.8613 0.5660 0.5000
Te ×4 at 0.3269 0.3082 0.0000
Te ×4 at 0.8383 0.3996 0.0000
Te ×4 at 0.6121 0.2925 0.5000
Volume 227.6 Å³ per formula unit, formation energy -0.467 eV/atom

---

### TiNbFe4
Space group P-3m1 (No. 164), 12 atoms in the conventional cell
Cell: a = 4.822 Å, c = 7.843 Å
Ti ×2 at 0.6667 0.3333 0.4410
Nb ×2 at 0.3333 0.6667 0.9362
Fe ×1 at 0.0000 0.0000 0.0000
Fe ×1 at 0.0000 0.0000 0.5000
Fe ×6 at 0.8311 0.1689 0.7488
Volume 79.0 Å³ per formula unit, formation energy -0.166 eV/atom
Same arrangement of atoms: NbFe4Al, TbThRe4, ZrTiFe4, TaFe4Al

---

### NbV2Fe
Space group Fm-3m (No. 225), 16 atoms in the conventional cell
Cell: a = 6.031 Å
Nb ×4 at 0.0000 0.5000 0.0000
V ×8 at 0.7500 0.7500 0.7500
Fe ×4 at 0.0000 0.0000 0.0000
Volume 54.8 Å³ per formula unit, formation energy -0.025 eV/atom
Same arrangement of atoms: CaScRh2, SrLaZr2, Sc2TcCd, Zr2FeCo

---

### ZrNbFe4
Space group P-3m1 (No. 164), 12 atoms in the conventional cell
Cell: a = 4.916 Å, c = 8.021 Å
Zr ×2 at 0.6667 0.3333 0.9335
Nb ×2 at 0.3333 0.6667 0.4453
Fe ×1 at 0.0000 0.0000 0.5000
Fe ×1 at 0.0000 0.0000 0.0000
Fe ×6 at 0.8320 0.1680 0.2549
Volume 83.9 Å³ per formula unit, formation energy -0.176 eV/atom
Same arrangement of atoms: NbCo4Al, YThRe4, HfTiFe4, MgYAl4